# Crystal structure (calculated, ±0.7 kcal/mol per atom)

### KAgO2
Space group Pmmm (No. 47), 4 atoms in the conventional cell
Cell: a = 2.961 Å, b = 3.545 Å, c = 5.845 Å
K ×1 at 0.5000 0.5000 0.0000; neighbours 8 O at 2.80 Å
Ag ×1 at 0.5000 0.0000 0.5000; neighbours 4 O at 2.00 Å
O ×2 at 0.0000 0.0000 0.7298; neighbours 2 Ag at 2.00 Å, 4 K at 2.80 Å
Volume 61.4 Å³ per formula unit, formation energy −69 kcal/mol